Relaxed crystal structures (computed, machine-learned potential, ±1.2 kcal/mol per atom)

RbH4NSO4
Space group Pnma (No. 62), 44 atoms in the conventional cell
Cell: a = 7.594 Å, b = 6.002 Å, c = 10.503 Å
Rb ×4 at 0.8200 0.7500 0.1013; neighbours 11 O at 2.78–3.46 Å, 2 N at 3.82 Å
H ×4 at 0.0120 0.7500 0.7970; neighbours 1 N at 1.02 Å
H ×8 at 0.8967 0.3871 0.3244; neighbours 1 N at 1.03 Å
H ×4 at 0.0882 0.2500 0.3463; neighbours 1 N at 1.03 Å
S ×4 at 0.2374 0.2500 0.5732; neighbours 4 O at 1.47–1.49 Å
N ×4 at 0.9694 0.2500 0.2990; neighbours 4 H at 1.02 Å, 2 Rb at 3.82 Å
O ×4 at 0.2142 0.7500 0.9361; neighbours 1 S at 1.49 Å, 3 Rb at 3.04–3.46 Å
O ×8 at 0.6877 0.9514 0.3661; neighbours 1 S at 1.48 Å, 3 Rb at 3.05–3.20 Å
O ×4 at 0.5454 0.2500 0.9118; neighbours 1 S at 1.47 Å, 2 Rb at 2.78–3.42 Å
Volume 119.7 Å³ per formula unit, formation energy -331 kcal/mol

---

LiBa2Zn2S2O2
Space group Pm (No. 6), 9 atoms in the conventional cell
Cell: a = 6.064 Å, b = 3.939 Å, c = 7.360 Å, β = 99.99 °
Ba ×1 at 0.2686 0.0000 0.1885; neighbours 4 O at 2.75–2.91 Å, 4 S at 3.21–3.32 Å
Ba ×1 at 0.6718 0.0000 0.8128; neighbours 4 O at 2.82–2.87 Å, 4 S at 3.23–3.94 Å
Li ×1 at 0.1207 0.0000 0.5687; neighbours 3 S at 2.30–2.36 Å
Zn ×1 at 0.7668 0.5000 0.1870; neighbours 2 O at 1.99–2.02 Å, 2 S at 2.32 Å
Zn ×1 at 0.1932 0.5000 0.8325; neighbours 2 O at 1.97–1.99 Å, 1 S at 2.35 Å
S ×1 at 0.7941 0.0000 0.3565; neighbours 1 Li at 2.30 Å, 2 Zn at 2.32 Å, 4 Ba at 3.21–3.94 Å
S ×1 at 0.3303 0.5000 0.5528; neighbours 1 Zn at 2.35 Å, 2 Li at 2.36 Å, 4 Ba at 3.23–3.30 Å
O ×1 at 0.4736 0.5000 0.0178; neighbours 2 Zn at 1.99 Å, 4 Ba at 2.75–2.87 Å
O ×1 at 0.9642 0.5000 0.9926; neighbours 2 Zn at 1.97–2.02 Å, 4 Ba at 2.82–2.91 Å
Volume 173.1 Å³ per formula unit, formation energy -372 kcal/mol

---

Na2Dy2B2TeO10
Space group P2_1/c (No. 14), 34 atoms in the conventional cell
Cell: a = 6.273 Å, b = 9.963 Å, c = 6.732 Å, β = 104.39 °
Na ×4 at 0.4127 0.6098 0.8345; neighbours 8 O at 2.29–2.96 Å
Dy ×4 at 0.8737 0.8329 0.9767; neighbours 7 O at 2.19–2.44 Å
B ×4 at 0.6632 0.4001 0.6290; neighbours 3 O at 1.34–1.42 Å
Te ×2 at 0.0000 0.5000 0.0000; neighbours 6 O at 1.89–1.97 Å
O ×4 at 0.5165 0.8239 0.9411; neighbours 1 B at 1.34 Å, 1 Dy at 2.19 Å, 2 Na at 2.29–2.96 Å
O ×4 at 0.0095 0.6483 0.8244; neighbours 1 Te at 1.90 Å, 2 Dy at 2.29–2.37 Å, 1 Na at 2.54 Å
O ×4 at 0.7093 0.4425 0.8362; neighbours 1 B at 1.42 Å, 1 Te at 1.97 Å, 2 Na at 2.50–2.57 Å
O ×4 at 0.2017 0.9395 0.9914; neighbours 1 B at 1.37 Å, 2 Dy at 2.30–2.34 Å, 1 Na at 2.41 Å
O ×4 at 0.1574 0.3843 0.8643; neighbours 1 Te at 1.89 Å, 2 Dy at 2.31–2.44 Å, 2 Na at 2.79–2.94 Å
Volume 203.8 Å³ per formula unit, formation energy -1068 kcal/mol

---

LiW2P3O13
Space group P2/c (No. 13), 38 atoms in the conventional cell
Cell: a = 6.440 Å, b = 8.541 Å, c = 8.886 Å, β = 95.91 °
Li ×2 at 0.0000 0.1144 0.7500; neighbours 4 O at 2.00–2.23 Å
P ×2 at 0.5000 0.0428 0.7500; neighbours 4 O at 1.52 Å
P ×4 at 0.3278 0.5633 0.8317; neighbours 4 O at 1.50–1.60 Å
W ×4 at 0.2541 0.7621 0.5141; neighbours 6 O at 1.71–2.10 Å
O ×2 at 0.5000 0.4705 0.7500; neighbours 2 P at 1.60 Å
O ×4 at 0.4441 0.6688 0.9481; neighbours 1 P at 1.51 Å, 1 W at 2.10 Å
O ×4 at 0.3397 0.1452 0.8195; neighbours 1 P at 1.53 Å, 1 W at 2.03 Å, 1 Li at 2.23 Å
O ×4 at 0.3759 0.9450 0.6297; neighbours 1 P at 1.52 Å, 1 W at 1.99 Å
O ×4 at 0.1952 0.4421 0.8987; neighbours 1 P at 1.50 Å, 1 W at 2.04 Å
O ×4 at 0.2037 0.6568 0.7084; neighbours 1 P at 1.52 Å, 1 W at 2.00 Å
O ×4 at 0.0044 0.8284 0.4681; neighbours 1 W at 1.71 Å, 1 Li at 2.00 Å
Volume 243.1 Å³ per formula unit, formation energy -1012 kcal/mol

---

LiUPO6
Space group P-1 (No. 2), 36 atoms in the conventional cell
Cell: a = 4.984 Å, b = 9.809 Å, c = 10.867 Å, α = 108.24 °, β = 102.90 °, γ = 104.29 °
Li ×2 at 0.7388 0.9085 0.3001; neighbours 4 O at 1.91–2.25 Å
Li ×2 at 0.6814 0.3832 0.2339; neighbours 4 O at 1.99–2.02 Å
U ×2 at 0.0187 0.2775 0.5156; neighbours 6 O at 1.77–2.33 Å
U ×2 at 0.0315 0.7944 0.0199; neighbours 7 O at 1.79–2.64 Å
P ×2 at 0.6639 0.8924 0.7351; neighbours 4 O at 1.53 Å
P ×2 at 0.2803 0.5854 0.2216; neighbours 4 O at 1.52–1.55 Å
O ×2 at 0.5975 0.0413 0.7638; neighbours 1 P at 1.53 Å, 1 Li at 1.91 Å, 1 U at 2.40 Å
O ×2 at 0.2131 0.1906 0.8827; neighbours 1 U at 1.79 Å, 1 Li at 2.02 Å
O ×2 at 0.4273 0.2929 0.6744; neighbours 1 P at 1.55 Å, 1 Li at 2.07 Å, 1 U at 2.29 Å
O ×2 at 0.7306 0.2254 0.0811; neighbours 1 U at 1.79 Å, 1 Li at 1.99 Å
O ×2 at 0.0496 0.5640 0.2947; neighbours 1 P at 1.55 Å, 1 Li at 2.02 Å, 1 U at 2.31 Å
O ×2 at 0.1775 0.8922 0.4694; neighbours 1 U at 1.79 Å
O ×2 at 0.1249 0.1154 0.3482; neighbours 1 P at 1.53 Å, 1 Li at 2.25 Å, 1 U at 2.27 Å
O ×2 at 0.8170 0.9048 0.8799; neighbours 1 P at 1.54 Å, 2 U at 2.35–2.64 Å
O ×2 at 0.1774 0.6397 0.1090; neighbours 1 P at 1.52 Å, 1 U at 2.22 Å
O ×2 at 0.7698 0.5566 0.4969; neighbours 1 U at 1.77 Å
O ×2 at 0.6761 0.5689 0.8402; neighbours 1 P at 1.54 Å, 1 Li at 2.01 Å, 1 U at 2.38 Å
O ×2 at 0.3832 0.7524 0.6616; neighbours 1 P at 1.53 Å, 1 Li at 2.02 Å, 1 U at 2.33 Å
Volume 115.5 Å³ per formula unit, formation energy -608 kcal/mol

---

USCl9
Space group P2_12_12_1 (No. 19), 44 atoms in the conventional cell
Cell: a = 10.482 Å, b = 10.515 Å, c = 11.181 Å
U ×4 at 0.3236 0.7228 0.2670; neighbours 6 Cl at 2.49–2.53 Å
S ×4 at 0.2955 0.8228 0.8364; neighbours 3 Cl at 1.97 Å
Cl ×4 at 0.1391 0.0740 0.8831; neighbours 1 U at 2.53 Å
Cl ×4 at 0.3048 0.1541 0.6143; neighbours 1 U at 2.53 Å
Cl ×4 at 0.3727 0.3196 0.8903; neighbours 1 U at 2.52 Å
Cl ×4 at 0.0461 0.3956 0.9160; neighbours 1 U at 2.49 Å
Cl ×4 at 0.2171 0.4765 0.6499; neighbours 1 U at 2.51 Å
Cl ×4 at 0.9799 0.2305 0.6441; neighbours 1 U at 2.52 Å
Cl ×4 at 0.0484 0.0753 0.3629; neighbours 1 S at 1.98 Å
Cl ×4 at 0.2821 0.8183 0.6602; neighbours 1 S at 1.98 Å
Cl ×4 at 0.3538 0.6493 0.8760; neighbours 1 S at 1.97 Å
Volume 308.1 Å³ per formula unit, formation energy -295 kcal/mol

---

Relaxed crystal structures (±0.05 eV per atom)

### Ca2CdN2
Space group P2_1/c (No. 14), 20 atoms in the conventional cell
Cell: a = 6.903 Å, b = 7.398 Å, c = 6.405 Å, β = 90.64 °
Ca ×4 at 0.8628 0.3602 0.9067
Ca ×4 at 0.4879 0.1307 0.7415
Cd ×4 at 0.1864 0.3981 0.5736
N ×4 at 0.7571 0.8741 0.5809
N ×4 at 0.6945 0.3646 0.5875
Volume 81.8 Å³ per formula unit, formation energy -2.47 eV per formula unit

### Mg6Si5
Space group P1 (No. 1), 22 atoms in the conventional cell
Cell: a = 5.356 Å, b = 6.267 Å, c = 13.167 Å, α = 94.97 °, β = 100.61 °, γ = 90.02 °
Mg ×1 at 0.3414 0.7982 0.0152
Mg ×1 at 0.6493 0.7929 0.4911
Mg ×1 at 0.1523 0.3640 0.3254
Mg ×1 at 0.8297 0.0771 0.6868
Mg ×1 at 0.0911 0.4770 0.8074
Mg ×1 at 0.7929 0.0818 0.1313
Mg ×1 at 0.0423 0.8624 0.3489
Mg ×1 at 0.1843 0.5356 0.5740
Mg ×1 at 0.8044 0.8011 0.9204
Mg ×1 at 0.7979 0.5696 0.1259
Mg ×1 at 0.2292 0.3186 0.0473
Mg ×1 at 0.6435 0.2717 0.9061
Si ×1 at 0.1921 0.9622 0.5641
Si ×1 at 0.4422 0.2153 0.4972
Si ×1 at 0.3224 0.0282 0.2041
Si ×1 at 0.4065 0.9233 0.7415
Si ×1 at 0.7242 0.4654 0.6148
Si ×1 at 0.6832 0.5342 0.3223
Si ×1 at 0.3245 0.6446 0.2028
Si ×1 at 0.5415 0.5576 0.7617
Si ×1 at 0.1553 0.0637 0.8678
Si ×1 at 0.6531 0.1593 0.3473
Volume 216.4 Å³ per formula unit, formation energy 0.71 eV per formula unit

### Fe3P2O16
Space group P1 (No. 1), 21 atoms in the conventional cell
Cell: a = 4.588 Å, b = 6.825 Å, c = 9.315 Å, α = 108.91 °, β = 99.80 °, γ = 98.78 °
Fe ×1 at 0.0453 0.1383 0.0723
Fe ×1 at 0.4180 0.7403 0.4613
Fe ×1 at 0.5725 0.2126 0.5735
P ×1 at 0.0982 0.0040 0.7119
P ×1 at 0.9104 0.9763 0.3357
O ×1 at 0.1319 0.0168 0.8821
O ×1 at 0.8740 0.9640 0.1650
O ×1 at 0.7595 0.9994 0.6469
O ×1 at 0.2509 0.9802 0.3992
O ×1 at 0.2980 0.2041 0.7100
O ×1 at 0.1775 0.8008 0.6165
O ×1 at 0.7129 0.7789 0.3392
O ×1 at 0.8394 0.1827 0.4319
O ×1 at 0.3324 0.3734 0.2031
O ×1 at 0.4009 0.6686 0.8902
O ×1 at 0.7400 0.5333 0.6807
O ×1 at 0.7460 0.3010 0.9933
O ×1 at 0.2311 0.6522 0.9732
O ×1 at 0.1678 0.4893 0.2995
O ×1 at 0.7508 0.4845 0.0655
O ×1 at 0.5426 0.4994 0.5490
Volume 265.0 Å³ per formula unit, formation energy -26.44 eV per formula unit

### Zr6Pd7Ga16
Space group Fm-3m (No. 225), 116 atoms in the conventional cell
Cell: a = 12.337 Å
Zr ×24 at 0.0000 0.0000 0.6936
Ga ×32 at 0.1220 0.6220 0.3780
Ga ×32 at 0.3407 0.3407 0.6593
Pd ×4 at 0.5000 0.0000 0.5000
Pd ×24 at 0.2500 0.7500 0.5000
Volume 469.4 Å³ per formula unit, formation energy -20.16 eV per formula unit